## Relaxed crystal structure (calculated, ±0.03 eV per atom)

### Er4BClO7
Space group P2_1/c (No. 14), 52 atoms in the conventional cell
Cell: a = 8.489 Å, b = 7.950 Å, c = 12.097 Å, β = 119.98 °
Er ×4; neighbours 6 O at 2.21–2.33 Å, 1 Cl at 3.06 Å
Er ×4; neighbours 6 O at 2.23–2.32 Å, 1 Cl at 2.91 Å
Er ×4; neighbours 7 O at 2.23–2.64 Å, 1 Cl at 3.30 Å
Er ×4; neighbours 5 O at 2.18–2.33 Å, 2 Cl at 2.82–3.20 Å
B ×4; neighbours 3 O at 1.36 Å
Cl ×4; neighbours 5 Er at 2.82–3.30 Å
O ×4; neighbours 4 Er at 2.21–2.29 Å
O ×4; neighbours 4 Er at 2.24–2.29 Å
O ×4; neighbours 4 Er at 2.20–2.29 Å
O ×4; neighbours 4 Er at 2.18–2.28 Å
O ×4; neighbours 1 B at 1.37 Å, 3 Er at 2.26–2.52 Å
O ×4; neighbours 1 B at 1.36 Å, 2 Er at 2.23–2.25 Å
O ×4; neighbours 1 B at 1.37 Å, 3 Er at 2.33–2.64 Å
Volume 176.8 Å³ per formula unit, formation energy -47.52 eV per formula unit


## Relaxed crystal structures (±0.7 kcal/mol per atom)

### Eu2B5ClO9
Space group Pnn2 (No. 34), 68 atoms in the conventional cell
Cell: a = 11.236 Å, b = 11.328 Å, c = 6.485 Å
Eu ×4 at 0.7594 0.4748 0.3343
Eu ×4 at 0.5492 0.7481 0.4951
B ×4 at 0.3241 0.7726 0.1905
B ×4 at 0.2000 0.1855 0.3388
B ×4 at 0.4980 0.7547 0.9639
B ×4 at 0.7696 0.0384 0.2980
B ×4 at 0.7191 0.7089 0.0221
Cl ×2 at 0.0000 0.0000 0.8879
Cl ×2 at 0.0000 0.5000 0.1383
O ×4 at 0.0477 0.2881 0.6482
O ×4 at 0.2289 0.0751 0.2346
O ×4 at 0.2070 0.9213 0.4905
O ×4 at 0.9283 0.7901 0.3108
O ×4 at 0.8839 0.2711 0.4210
O ×4 at 0.2592 0.8828 0.1430
O ×4 at 0.2731 0.2780 0.2432
O ×4 at 0.1795 0.2442 0.9090
O ×4 at 0.7723 0.8200 0.5599
Volume 206.4 Å³ per formula unit, formation energy -1167 kcal/mol

---

### Eu4BClO7
Space group P2_1/c (No. 14), 52 atoms in the conventional cell
Cell: a = 8.743 Å, b = 8.142 Å, c = 12.506 Å, β = 121.84 °
Eu ×4 at 0.6991 0.3712 0.2185
Eu ×4 at 0.0878 0.3821 0.9165
Eu ×4 at 0.9223 0.3639 0.5778
Eu ×4 at 0.3175 0.3857 0.2809
B ×4 at 0.6326 0.1294 0.4139
Cl ×4 at 0.3857 0.1386 0.0367
O ×4 at 0.9613 0.3770 0.4044
O ×4 at 0.1953 0.3638 0.7778
O ×4 at 0.8259 0.3834 0.7204
O ×4 at 0.0658 0.3766 0.0912
O ×4 at 0.7205 0.1186 0.5427
O ×4 at 0.5782 0.9895 0.3432
O ×4 at 0.6139 0.2820 0.3620
Volume 189.1 Å³ per formula unit, formation energy -994 kcal/mol

---

### BClO2F4
Space group Cc (No. 9), 32 atoms in the conventional cell
Cell: a = 5.330 Å, b = 8.420 Å, c = 9.401 Å, β = 98.42 °
B ×4 at 0.4909 0.0709 0.5151
Cl ×4 at 0.4993 0.4252 0.7504
O ×4 at 0.4228 0.7093 0.3210
O ×4 at 0.4548 0.5758 0.8054
F ×4 at 0.4516 0.0722 0.3634
F ×4 at 0.6324 0.9353 0.5620
F ×4 at 0.6232 0.2055 0.5665
F ×4 at 0.2550 0.9338 0.0616
Volume 104.3 Å³ per formula unit, formation energy -309 kcal/mol